Relaxed crystal structures (calculated, from a machine-learned potential, ±0.7 kcal/mol per atom)

### Mn3P4O16
Space group P2_1 (No. 4), 46 atoms in the conventional cell
Cell: a = 5.049 Å, b = 13.490 Å, c = 8.090 Å, β = 91.34 °
Mn ×2 at 0.0169 0.4638 0.7633; neighbours 6 O at 1.81–2.04 Å
Mn ×2 at 0.7574 0.2216 0.1987; neighbours 5 O at 1.79–2.03 Å
Mn ×2 at 0.4932 0.5299 0.2372; neighbours 6 O at 1.84–1.90 Å
P ×2 at 0.0044 0.9013 0.6240; neighbours 4 O at 1.51–1.58 Å
P ×2 at 0.5262 0.3824 0.9350; neighbours 4 O at 1.51–1.55 Å
P ×2 at 0.4826 0.1035 0.3840; neighbours 4 O at 1.50–1.59 Å
P ×2 at 0.9992 0.6112 0.0663; neighbours 4 O at 1.52–1.54 Å
O ×2 at 0.2147 0.1129 0.8040; neighbours 1 P at 1.52 Å, 1 Mn at 1.89 Å
O ×2 at 0.2277 0.0537 0.3348; neighbours 1 P at 1.50 Å, 1 Mn at 1.89 Å
O ×2 at 0.0029 0.0126 0.0284; neighbours 1 P at 1.53 Å, 1 Mn at 1.81 Å
O ×2 at 0.2526 0.8776 0.1942; neighbours 1 P at 1.55 Å, 1 Mn at 1.83 Å
O ×2 at 0.7156 0.4381 0.3420; neighbours 1 P at 1.52 Å, 1 Mn at 1.86 Å
O ×2 at 0.8002 0.9435 0.7392; neighbours 1 P at 1.52 Å, 1 Mn at 1.90 Å
O ×2 at 0.5296 0.4801 0.0269; neighbours 1 P at 1.51 Å, 1 Mn at 1.84 Å
O ×2 at 0.4388 0.7954 0.9434; neighbours 1 P at 1.54 Å, 1 Mn at 1.80 Å
O ×2 at 0.9114 0.9116 0.4456; neighbours 1 P at 1.51 Å, 1 Mn at 1.87 Å
O ×2 at 0.5718 0.0889 0.5602; neighbours 1 P at 1.50 Å, 1 Mn at 1.86 Å
O ×2 at 0.9645 0.6970 0.9421; neighbours 1 P at 1.54 Å, 1 Mn at 1.86 Å
O ×2 at 0.7210 0.0772 0.2661; neighbours 1 P at 1.59 Å, 2 Mn at 2.03 Å
O ×2 at 0.5242 0.7154 0.6591; neighbours 1 P at 1.55 Å, 1 Mn at 1.85 Å
O ×2 at 0.2630 0.3693 0.8413; neighbours 1 P at 1.52 Å, 1 Mn at 1.88 Å
O ×2 at 0.0264 0.7862 0.6605; neighbours 1 P at 1.58 Å, 1 Mn at 1.79 Å
O ×2 at 0.2742 0.6271 0.1465; neighbours 1 P at 1.53 Å, 1 Mn at 1.86 Å
Volume 275.4 Å³ per formula unit, formation energy -1110 kcal/mol

### Pb5P3BrO12
Space group P6_3 (No. 173), 42 atoms in the conventional cell
Cell: a = 10.009 Å, c = 7.390 Å
P ×6 at 0.5858 0.6215 0.2554; neighbours 4 O at 1.53–1.56 Å
Pb ×6 at 0.7387 0.9926 0.2221; neighbours 5 O at 2.35–2.95 Å, 2 Br at 3.12–3.23 Å
Pb ×2 at 0.6667 0.3333 0.0067; neighbours 9 O at 2.59–2.76 Å
Pb ×2 at 0.3333 0.6667 0.9959; neighbours 9 O at 2.57–2.95 Å
Br ×2 at 0.0000 0.0000 0.4854; neighbours 6 Pb at 3.12–3.23 Å
O ×6 at 0.6471 0.7383 0.0980; neighbours 1 P at 1.54 Å, 3 Pb at 2.41–2.95 Å
O ×6 at 0.3762 0.2876 0.9344; neighbours 1 P at 1.54 Å, 3 Pb at 2.40–2.90 Å
O ×6 at 0.4060 0.5316 0.2397; neighbours 1 P at 1.56 Å, 3 Pb at 2.35–2.69 Å
O ×6 at 0.6475 0.5093 0.2500; neighbours 1 P at 1.53 Å, 2 Pb at 2.59 Å
Volume 320.5 Å³ per formula unit, formation energy -966 kcal/mol

### Mg2FeO4
Space group Fd-3m (No. 227), 56 atoms in the conventional cell, origin choice 2
Cell: a = 8.304 Å
Mg ×16 at 0.5000 0.7500 0.2500; neighbours 6 O at 2.06 Å
Fe ×8 at 0.1250 0.6250 0.1250; neighbours 4 O at 1.82 Å
O ×32 at 0.4983 0.7517 0.4983; neighbours 1 Fe at 1.82 Å, 3 Mg at 2.06 Å
Volume 71.6 Å³ per formula unit, formation energy -360 kcal/mol